## TlGSe2, G = Al, Ga and In, space group I4/mcm (No. 140) (calculated, from a machine-learned potential, ±0.03 eV/atom)

| compound | a (Å) | c (Å) | volume per formula unit (Å³) | G–Se distance (Å) | formation energy (eV/atom) |
| --- | --- | --- | --- | --- | --- |
| TlAlSe2 | 7.980 | 6.333 | 100.8 | 2.41 | -0.864 |
| TlGaSe2 | 7.935 | 6.414 | 101.0 | 2.43 | -0.657 |
| TlInSe2 | 7.973 | 6.806 | 108.1 | 2.60 | -0.611 |